# Crystal structure (calculated, ±0.05 eV per atom)

ScZn3
Space group Fm-3m (No. 225), 16 atoms in the conventional cell
Cell: a = 6.340 Å
Sc ×4 at 0.5000 0.5000 0.5000
Zn ×8 at 0.2500 0.2500 0.7500
Zn ×4 at 0.0000 0.5000 0.5000
Volume 63.7 Å³ per formula unit, formation energy −1.08 eV per formula unit